## Crystal structures (calculated, ±0.03 eV/atom)

### SrCa7Mn7FeO20
Space group P1 (No. 1), 144 atoms in the conventional cell
Cell: a = 10.665 Å, b = 10.901 Å, c = 16.950 Å, α = 71.31 °, β = 71.72 °, γ = 89.97 °
Sr: neighbours 9 O at 2.37–3.01 Å
Ca: neighbours 8 to 9 O at 2.22–3.15 Å
Mn: neighbours 4 to 6 O at 1.82–2.16 Å
Fe: neighbours 6 O at 1.89–2.11 Å
O: neighbours 0 to 2 Mn at 1.82–2.16 Å, 1 to 4 Ca at 2.22–3.15 Å, 0 to 3 Sr at 2.37–3.01 Å, 0 to 2 Fe at 1.89–2.11 Å
Volume 440.4 Å³ per formula unit, formation energy -2.562 eV/atom

### Sr2Ca2MnFe3O10
Space group P1 (No. 1), 144 atoms in the conventional cell
Cell: a = 10.886 Å, b = 11.120 Å, c = 17.118 Å, α = 108.91 °, β = 108.42 °, γ = 90.14 °
Sr: neighbours 9 O at 2.40–3.25 Å
Ca: neighbours 8 O at 2.28–3.11 Å
Mn: neighbours 4 O at 1.82–2.01 Å
Fe: neighbours 4 to 6 O at 1.83–2.25 Å
O: neighbours 0 to 2 Fe at 1.83–2.25 Å, 0 to 4 Ca at 2.28–3.11 Å, 0 to 4 Sr at 2.40–3.25 Å, 0 to 2 Mn at 1.82–2.01 Å
Volume 230.9 Å³ per formula unit, formation energy -2.465 eV/atom

### Sr6Ca2MnFe7O20
Space group P1 (No. 1), 144 atoms in the conventional cell
Cell: a = 10.934 Å, b = 11.207 Å, c = 17.240 Å, α = 71.10 °, β = 71.61 °, γ = 89.95 °
Sr: neighbours 9 O at 2.38–3.33 Å
Ca: neighbours 8 O at 2.30–3.13 Å
Mn: neighbours 4 O at 1.84–2.08 Å
Fe: neighbours 4 to 6 O at 1.82–2.33 Å
O: neighbours 0 to 2 Fe at 1.82–2.33 Å, 0 to 4 Sr at 2.38–3.33 Å, 0 to 4 Ca at 2.30–3.13 Å, 0 to 2 Mn at 1.84–2.08 Å
Volume 471.1 Å³ per formula unit, formation energy -2.453 eV/atom

## Crystal structure (±0.03 eV per atom)

### Sr5Ca3Mn4Fe4O24
Space group Cm (No. 8), 80 atoms in the conventional cell
Cell: a = 10.708 Å, b = 10.707 Å, c = 7.564 Å, β = 90.00 °
Sr ×4 at 0.5000 0.2495 0.2503
Sr ×2 at 0.7494 0.0000 0.2504
Sr ×2 at 0.2505 0.0000 0.2504
Sr ×2 at 0.2505 0.0000 0.7494
Ca ×4 at 0.4998 0.2481 0.7478
Ca ×2 at 0.7479 0.0000 0.7479
Mn ×4 at 0.7498 0.2493 0.5016
Mn ×2 at 0.5005 0.0000 0.9974
Mn ×2 at 0.5004 0.0000 0.5014
Fe ×2 at 0.9990 0.0000 0.9972
Fe ×4 at 0.7498 0.2493 0.9974
Fe ×2 at 0.9991 0.0000 0.5018
O ×4 at 0.8756 0.8764 0.9949
O ×4 at 0.6251 0.1242 0.9947
O ×4 at 0.8743 0.8750 0.5060
O ×4 at 0.6254 0.1243 0.5070
O ×4 at 0.6228 0.6252 0.9964
O ×4 at 0.3767 0.8740 0.9964
O ×4 at 0.6241 0.6267 0.5040
O ×4 at 0.3770 0.8737 0.5046
O ×2 at 0.9993 0.0000 0.2481
O ×4 at 0.7500 0.2494 0.2507
O ×2 at 0.9981 0.0000 0.7520
O ×4 at 0.7503 0.2480 0.7495
O ×2 at 0.5008 0.0000 0.2511
O ×2 at 0.5026 0.0000 0.7500
Volume 433.6 Å³ per formula unit, formation energy -94.42 eV per formula unit